Crystal structure (computed, ±3 kJ/mol per atom)

### NaBi2AuO5
Space group P4/mbm (No. 127), 36 atoms in the conventional cell
Cell: a = 12.283 Å, c = 3.573 Å
Na ×4 at 0.3006 0.8006 0.5000
Bi ×8 at 0.0490 0.7684 0.0000
Au ×2 at 0.0000 0.5000 0.5000
Au ×2 at 0.0000 0.0000 0.5000
O ×8 at 0.5030 0.1609 0.5000
O ×4 at 0.2104 0.7104 0.0000
O ×8 at 0.1159 0.1150 0.5000
Volume 134.8 Å³ per formula unit, formation energy -896 kJ/mol


Crystal structures (±5 kJ/mol per atom)

### NdAu2Bi
Space group Fm-3m (No. 225), 16 atoms in the conventional cell
Cell: a = 7.168 Å
Nd ×4 at 0.0000 0.5000 0.5000; neighbours 8 Au at 3.10 Å, 6 Bi at 3.58 Å
Bi ×4 at 0.0000 0.0000 0.5000; neighbours 8 Au at 3.10 Å, 6 Nd at 3.58 Å
Au ×8 at 0.2500 0.2500 0.7500; neighbours 4 Bi at 3.10 Å, 4 Nd at 3.10 Å
Volume 92.1 Å³ per formula unit, formation energy -228 kJ/mol
Same arrangement of atoms: CeEuCd2, LaYCd2, Mg2PmDy, Be2PtAg

### Bi4Au2O9
Space group Pbca (No. 61), 120 atoms in the conventional cell
Cell: a = 5.842 Å, b = 34.555 Å, c = 8.834 Å
Bi ×8 at 0.2269 0.7297 0.1197; neighbours 7 O at 2.18–2.89 Å
Bi ×8 at 0.2681 0.6529 0.3990; neighbours 8 O at 2.22–2.77 Å
Bi ×8 at 0.7737 0.8971 0.0808; neighbours 6 O at 2.14–2.84 Å
Bi ×8 at 0.2518 0.5254 0.5721; neighbours 5 O at 2.14–2.43 Å
Au ×8 at 0.0698 0.3178 0.2410; neighbours 4 O at 1.97–2.02 Å
Au ×8 at 0.8963 0.0599 0.2515; neighbours 4 O at 1.97–2.01 Å
O ×8 at 0.4112 0.0341 0.0453; neighbours 1 Au at 2.01 Å, 3 Bi at 2.25–2.84 Å
O ×8 at 0.3535 0.1107 0.1453; neighbours 1 Au at 1.99 Å, 3 Bi at 2.15–2.77 Å
O ×8 at 0.4686 0.1910 0.2655; neighbours 4 Bi at 2.18–2.49 Å
O ×8 at 0.9053 0.0095 0.1383; neighbours 1 Au at 2.01 Å, 2 Bi at 2.14–2.43 Å
O ×8 at 0.6252 0.5819 0.0460; neighbours 1 Au at 1.97 Å, 3 Bi at 2.34–2.64 Å
O ×8 at 0.9439 0.6292 0.8458; neighbours 1 Au at 1.99 Å, 3 Bi at 2.23–2.70 Å
O ×8 at 0.4316 0.6581 0.9499; neighbours 1 Au at 2.02 Å, 2 Bi at 2.14–2.38 Å
O ×8 at 0.4041 0.7633 0.3154; neighbours 1 Au at 2.00 Å, 3 Bi at 2.29–2.89 Å
O ×8 at 0.6078 0.2971 0.4655; neighbours 1 Au at 1.97 Å, 3 Bi at 2.22–2.63 Å
Volume 222.9 Å³ per formula unit, formation energy -1245 kJ/mol